# Crystal structures (computed, ±1.2 kcal/mol per atom)

### VH4As2O9
Space group P4/ncc (No. 130), 64 atoms in the conventional cell, origin choice 2
Cell: a = 9.140 Å, c = 7.928 Å
V ×4 at 0.7500 0.7500 0.2890; neighbours 6 O at 1.61–2.36 Å
As ×8 at 0.9677 0.0323 0.2500; neighbours 4 O at 1.65–1.72 Å
H ×16 at 0.7920 0.0775 0.4496; neighbours 1 O at 0.98 Å
O ×16 at 0.8905 0.1132 0.4247; neighbours 1 H at 0.98 Å, 1 As at 1.72 Å
O ×16 at 0.9349 0.8549 0.2439; neighbours 1 As at 1.65 Å, 1 V at 1.98 Å
O ×4 at 0.7500 0.7500 0.4916; neighbours 2 V at 1.61–2.36 Å
Volume 165.6 Å³ per formula unit, formation energy -563 kcal/mol

---

### Fe2P5O16
Space group Pc (No. 7), 46 atoms in the conventional cell
Cell: a = 4.971 Å, b = 6.659 Å, c = 18.398 Å, β = 90.72 °
Fe ×2 at 0.2485 0.1827 0.9085; neighbours 6 O at 1.84–2.01 Å
Fe ×2 at 0.7484 0.8230 0.0922; neighbours 6 O at 1.94–2.03 Å
P ×2 at 0.7638 0.1222 0.4200; neighbours 4 O at 1.50–1.61 Å
P ×2 at 0.2628 0.4587 0.6319; neighbours 4 O at 1.48–1.60 Å
P ×2 at 0.9978 0.7404 0.2517; neighbours 4 O at 1.48–1.58 Å
P ×2 at 0.2321 0.1278 0.0764; neighbours 4 O at 1.49–1.59 Å
P ×2 at 0.7321 0.5370 0.3707; neighbours 4 O at 1.48–1.59 Å
O ×2 at 0.5884 0.0334 0.8850; neighbours 1 P at 1.50 Å, 1 Fe at 2.01 Å
O ×2 at 0.6646 0.2141 0.4889; neighbours 1 P at 1.50 Å, 1 Fe at 1.96 Å
O ×2 at 0.0677 0.6437 0.0828; neighbours 1 P at 1.48 Å, 1 Fe at 2.00 Å
O ×2 at 0.3447 0.2164 0.0046; neighbours 1 P at 1.56 Å, 1 Fe at 1.84 Å
O ×2 at 0.8631 0.1310 0.6970; neighbours 1 P at 1.48 Å, 1 Fe at 2.03 Å
O ×2 at 0.7834 0.3995 0.7889; neighbours 2 P at 1.58 Å
O ×2 at 0.4221 0.9800 0.1099; neighbours 1 P at 1.49 Å, 1 Fe at 1.96 Å
O ×2 at 0.1559 0.1486 0.8092; neighbours 1 P at 1.50 Å, 1 Fe at 1.89 Å
O ×2 at 0.7800 0.3048 0.3629; neighbours 2 P at 1.57–1.61 Å
O ×2 at 0.5545 0.4200 0.6216; neighbours 1 P at 1.49 Å, 1 Fe at 1.96 Å
O ×2 at 0.9297 0.6341 0.4206; neighbours 1 P at 1.48 Å, 1 Fe at 2.01 Å
O ×2 at 0.4383 0.4280 0.8854; neighbours 1 P at 1.51 Å, 1 Fe at 1.94 Å
O ×2 at 0.9468 0.9376 0.5668; neighbours 1 P at 1.49 Å, 1 Fe at 1.94 Å
O ×2 at 0.0606 0.0513 0.4275; neighbours 1 P at 1.55 Å, 1 Fe at 1.85 Å
O ×2 at 0.1934 0.4147 0.7151; neighbours 2 P at 1.58–1.60 Å
O ×2 at 0.2212 0.3088 0.1325; neighbours 2 P at 1.56–1.59 Å
Volume 304.5 Å³ per formula unit, formation energy -1161 kcal/mol

---

### LiFe2OF3
Space group P-3m1 (No. 164), 14 atoms in the conventional cell
Cell: a = 6.009 Å, c = 5.071 Å
Li ×2 at 0.3333 0.6667 0.0278; neighbours 1 O at 1.84 Å, 3 F at 1.91 Å
Fe ×1 at 0.0000 0.0000 0.0000; neighbours 6 F at 2.10 Å
Fe ×3 at 0.0000 0.5000 0.5000; neighbours 2 O at 1.93 Å, 4 F at 2.24 Å
O ×2 at 0.3333 0.6667 0.6648; neighbours 1 Li at 1.84 Å, 3 Fe at 1.93 Å
F ×6 at 0.3464 0.1732 0.7864; neighbours 1 Li at 1.91 Å, 3 Fe at 2.10–2.24 Å
Volume 79.3 Å³ per formula unit, formation energy -373 kcal/mol

---

### Bi12RuO20
Space group I23 (No. 197), 66 atoms in the conventional cell
Cell: a = 10.133 Å
Bi ×24 at 0.0159 0.1754 0.3198; neighbours 5 O at 2.07–2.60 Å
Ru ×2 at 0.0000 0.0000 0.0000; neighbours 4 O at 1.88 Å
O ×8 at 0.1909 0.1909 0.1909; neighbours 3 Bi at 2.21 Å
O ×24 at 0.1349 0.2500 0.4869; neighbours 3 Bi at 2.07–2.60 Å
O ×8 at 0.3927 0.3927 0.3927; neighbours 1 Ru at 1.88 Å, 3 Bi at 2.58 Å
Volume 520.2 Å³ per formula unit, formation energy -866 kcal/mol

---

### Y2Si2O7
Space group Pnma (No. 62), 44 atoms in the conventional cell
Cell: a = 13.616 Å, b = 8.122 Å, c = 5.011 Å
Y ×8 at 0.8746 0.5099 0.8384; neighbours 7 O at 2.21–2.47 Å
Si ×4 at 0.4593 0.2500 0.1248; neighbours 4 O at 1.61–1.67 Å
Si ×4 at 0.6812 0.2500 0.8772; neighbours 4 O at 1.60–1.66 Å
O ×4 at 0.3991 0.2500 0.8481; neighbours 1 Si at 1.61 Å, 2 Y at 2.33 Å
O ×8 at 0.4526 0.4193 0.2909; neighbours 1 Si at 1.61 Å, 2 Y at 2.26–2.43 Å
O ×4 at 0.5798 0.2500 0.0615; neighbours 2 Si at 1.66 Å, 2 Y at 2.47 Å
O ×8 at 0.7675 0.5854 0.4883; neighbours 1 Si at 1.61 Å, 2 Y at 2.21–2.36 Å
O ×4 at 0.8451 0.7500 0.0654; neighbours 1 Si at 1.60 Å, 2 Y at 2.29 Å
Volume 138.5 Å³ per formula unit, formation energy -925 kcal/mol

---

### LiSc2Pt
Space group Fm-3m (No. 225), 16 atoms in the conventional cell
Cell: a = 6.566 Å
Li ×4 at 0.5000 0.5000 0.5000; neighbours 8 Sc at 2.84 Å, 6 Pt at 3.28 Å
Sc ×8 at 0.7500 0.7500 0.2500; neighbours 4 Li at 2.84 Å, 4 Pt at 2.84 Å, 6 Sc at 3.28 Å
Pt ×4 at 0.0000 0.0000 0.0000; neighbours 8 Sc at 2.84 Å, 6 Li at 3.28 Å
Volume 70.8 Å³ per formula unit, formation energy -66 kcal/mol